Crystal structure (calculated, ±0.7 kcal/mol per atom)

Mg3Si4O13
Space group C2/m (No. 12), 40 atoms in the conventional cell
Cell: a = 5.169 Å, b = 9.417 Å, c = 9.957 Å, β = 95.00 °
Mg ×2 at 0.5000 0.0000 0.5000
Mg ×4 at 0.0000 0.1868 0.5000
Si ×8 at 0.8950 0.3356 0.7787
O ×8 at 0.6512 0.2529 0.8329
O ×4 at 0.9109 0.5000 0.8289
O ×8 at 0.8719 0.3347 0.6146
O ×4 at 0.9183 0.0000 0.5641
O ×2 at 0.0000 0.0000 0.0000
Volume 241.4 Å³ per formula unit, formation energy -1237 kcal/mol